## Lowest-energy products of mixtures of solids, 0 K (calculated)

2 TlF + Cd ⟶ 2 Tl + CdF2
Formation energies (kcal/mol): TlF -78; Cd 0; Tl 0; CdF2 -169.
ΔE = 2×(0) + 1×(-169) − 2×(-78) − 1×(0) = -13 ± 2 kcal/mol

2 HF + 2 Tl ⟶ H2 + 2 TlF
Formation energies (kcal/mol): HF -75.5; Tl 0.0; H2 0.0; TlF -77.9.
ΔE = 1×(0.0) + 2×(-77.9) − 2×(-75.5) − 2×(0.0) ≈ -5 ± 7 kcal/mol

ZrF4 + Ni: no products of lower energy found

Sb2O3 + 2 La ⟶ 2 Sb + La2O3
Formation energies (kcal/mol): Sb2O3 -171; La 0; Sb 0; La2O3 -428.
ΔE = 2×(0) + 1×(-428) − 1×(-171) − 2×(0) = -257 ± 3 kcal/mol

PbI2 + FeI2: no products of lower energy found

FeF3 + Cr ⟶ Fe + CrF3
Formation energies (kcal/mol): FeF3 -238; Cr 0; Fe 0; CrF3 -274.
ΔE = 1×(0) + 1×(-274) − 1×(-238) − 1×(0) = -36 ± 2 kcal/mol

LiF + Pd: no products of lower energy found

EuF2 + TiF4 ⟶ EuF3 + TiF3
Formation energies (kcal/mol): EuF2 -288.1; TiF4 -399.7; EuF3 -384.5; TiF3 -331.3.
ΔE = 1×(-384.5) + 1×(-331.3) − 1×(-288.1) − 1×(-399.7) ≈ -28 ± 1.3 kcal/mol

2 CeBr3 + 3 Sr ⟶ 2 Ce + 3 SrBr2
Formation energies (kcal/mol): CeBr3 -207; Sr 0; Ce 0; SrBr2 -170.
ΔE = 2×(0) + 3×(-170) − 2×(-207) − 3×(0) = -96 ± 5 kcal/mol

3 Ag2S + 2 Pm ⟶ 6 Ag + Pm2S3
Formation energies (kcal/mol): Ag2S -7; Pm 0; Ag 0; Pm2S3 -272.
ΔE = 6×(0) + 1×(-272) − 3×(-7) − 2×(0) = -251 ± 9 kcal/mol

* * *

AgI + CoI2: no products of lower energy found
3 Nb2O5 + 10 Y → 6 Nb + 5 Y2O3   -923 ± 14 kcal/mol
2 MnF2 + PdF2 → Pd + 2 MnF3   0 ± 4 kcal/mol
NiF2 + ReF7: no products of lower energy found
PmN + Sc → Pm + ScN   -22 ± 6 kcal/mol
Tl2Te3 + Y2Te3 → 2 Te + 2 YTlTe2   -9 ± 9 kcal/mol